# Crystal structures (calculated, from a machine-learned potential, ±0.05 eV per atom)

### Fe6Ga2C
Space group P4/mmm (No. 123), 9 atoms in the conventional cell
Cell: a = 3.788 Å, c = 7.096 Å
Ga ×2 at 0.0000 0.0000 0.7499; neighbours 12 Fe at 2.59–2.68 Å
Fe ×2 at 0.5000 0.5000 0.7275; neighbours 1 C at 1.93 Å, 9 Fe at 2.49–3.23 Å, 4 Ga at 2.68 Å
Fe ×2 at 0.5000 0.0000 0.0000; neighbours 2 C at 1.89 Å, 4 Ga at 2.60 Å, 10 Fe at 2.68–3.55 Å
Fe ×2 at 0.5000 0.0000 0.5000; neighbours 10 Fe at 2.49–3.55 Å, 4 Ga at 2.59 Å
C ×1 at 0.5000 0.5000 0.0000; neighbours 6 Fe at 1.89–1.93 Å
Volume 101.8 Å³ per formula unit, formation energy -0.55 eV per formula unit

---

### LiLaO3
Space group Pm-3m (No. 221), 5 atoms in the conventional cell
Cell: a = 3.783 Å
Li ×1 at 0.5000 0.5000 0.5000; neighbours 6 O at 1.89 Å
La ×1 at 0.0000 0.0000 0.0000; neighbours 12 O at 2.68 Å
O ×3 at 0.5000 0.5000 0.0000; neighbours 2 Li at 1.89 Å, 4 La at 2.68 Å
Volume 54.1 Å³ per formula unit, formation energy -10.53 eV per formula unit

---

### LiCa2Si3
Space group Pnnm (No. 58), 24 atoms in the conventional cell
Cell: a = 10.446 Å, b = 11.174 Å, c = 4.361 Å
Li ×4 at 0.3609 0.2820 0.5000; neighbours 5 Si at 2.67–2.78 Å, 7 Ca at 3.30–3.70 Å
Ca ×4 at 0.0508 0.3498 0.5000; neighbours 7 Si at 2.94–3.11 Å, 3 Li at 3.30–3.33 Å, 7 Ca at 3.52–4.36 Å
Ca ×4 at 0.3208 0.5756 0.5000; neighbours 9 Si at 3.13–3.32 Å, 4 Li at 3.31–3.70 Å, 7 Ca at 3.78–4.36 Å
Si ×4 at 0.3912 0.0406 0.5000; neighbours 2 Si at 2.41–2.45 Å, 1 Li at 2.72 Å, 6 Ca at 3.01–3.13 Å
Si ×4 at 0.4664 0.4007 0.0000; neighbours 2 Si at 2.33–2.35 Å, 2 Li at 2.78 Å, 5 Ca at 2.94–3.30 Å
Si ×4 at 0.7556 0.6337 0.0000; neighbours 2 Si at 2.35–2.41 Å, 2 Li at 2.67 Å, 5 Ca at 2.98–3.32 Å
Volume 127.3 Å³ per formula unit, formation energy -2.68 eV per formula unit

---

### MgPd2Zn
Space group Fm-3m (No. 225), 16 atoms in the conventional cell
Cell: a = 6.140 Å
Mg ×4 at 0.5000 0.5000 0.5000; neighbours 8 Pd at 2.66 Å, 6 Zn at 3.07 Å
Zn ×4 at 0.0000 0.0000 0.0000; neighbours 8 Pd at 2.66 Å, 6 Mg at 3.07 Å
Pd ×8 at 0.2500 0.2500 0.2500; neighbours 4 Zn at 2.66 Å, 4 Mg at 2.66 Å, 6 Pd at 3.07 Å
Volume 57.9 Å³ per formula unit, formation energy -2.81 eV per formula unit

---

### LiMg
Space group P-3m1 (No. 164), 4 atoms in the conventional cell
Cell: a = 3.130 Å, c = 10.153 Å
Li ×2 at 0.6667 0.3333 0.6226; neighbours 9 Li at 3.08–3.13 Å, 3 Mg at 3.09 Å
Mg ×2 at 0.3333 0.6667 0.8700; neighbours 3 Li at 3.09 Å, 9 Mg at 3.13–3.20 Å
Volume 43.1 Å³ per formula unit, formation energy -0.03 eV per formula unit

---

### Na2Ca4Nb4Si3S9O48
Space group P1 (No. 1), 210 atoms in the conventional cell
Cell: a = 8.731 Å, b = 14.930 Å, c = 23.443 Å, α = 90.27 °, β = 90.15 °, γ = 90.19 °
Na: neighbours 5 to 7 O at 2.23–3.04 Å
Ca: neighbours 6 to 7 O at 2.12–2.78 Å
Nb: neighbours 6 O at 1.77–2.25 Å
Si: neighbours 4 O at 1.53–1.82 Å
S: neighbours 4 O at 1.42–1.56 Å
O: neighbours 0 to 1 S at 1.42–1.56 Å, 0 to 2 Ca at 2.12–2.78 Å, 0 to 1 Nb at 1.77–2.25 Å, 0 to 1 Na at 2.23–3.04 Å, 0 to 1 Si at 1.53–1.82 Å
Volume 1018.6 Å³ per formula unit, formation energy -159.60 eV per formula unit

---

### Sr5CdN4
Space group P1 (No. 1), 80 atoms in the conventional cell
Cell: a = 10.457 Å, b = 12.053 Å, c = 14.933 Å, α = 96.11 °, β = 93.32 °, γ = 98.11 °
Sr: neighbours 2 to 7 N at 2.38–3.44 Å
Cd: neighbours 1 to 2 N at 2.08–2.39 Å
N: neighbours 4 to 6 Sr at 2.38–3.44 Å, 0 to 2 Cd at 2.08–2.39 Å, 0 to 1 N at 1.22–1.31 Å
Volume 231.0 Å³ per formula unit, formation energy -3.81 eV per formula unit

---

### Li5Co5Sb2O12
Space group C2 (No. 5), 48 atoms in the conventional cell
Cell: a = 5.183 Å, b = 9.090 Å, c = 9.927 Å, β = 101.90 °
Li ×4 at 0.2442 0.0819 0.2565; neighbours 6 O at 2.04–2.34 Å
Li ×4 at 0.7515 0.4201 0.7434; neighbours 6 O at 2.05–2.31 Å
Li ×2 at 0.0000 0.0848 0.5000; neighbours 6 O at 2.12–2.19 Å
Co ×2 at 0.5000 0.4176 0.0000; neighbours 6 O at 2.11–2.15 Å
Co ×4 at 0.2494 0.2480 0.7476; neighbours 6 O at 2.11–2.18 Å
Co ×2 at 0.5000 0.0810 0.0000; neighbours 6 O at 2.12–2.15 Å
Co ×2 at 0.0000 0.4181 0.5000; neighbours 6 O at 2.10–2.14 Å
Sb ×2 at 0.5000 0.2502 0.5000; neighbours 6 O at 1.99 Å
Sb ×2 at 0.0000 0.2496 0.0000; neighbours 6 O at 1.99 Å
O ×4 at 0.3837 0.4024 0.6193; neighbours 1 Sb at 1.99 Å, 3 Li at 2.05–2.23 Å, 2 Co at 2.10 Å
O ×4 at 0.3622 0.2492 0.1160; neighbours 1 Sb at 1.99 Å, 3 Co at 2.12–2.18 Å, 2 Li at 2.23 Å
O ×4 at 0.3906 0.0952 0.6181; neighbours 1 Sb at 1.99 Å, 3 Li at 2.04–2.23 Å, 2 Co at 2.12 Å
O ×4 at 0.8877 0.4035 0.1192; neighbours 1 Sb at 1.99 Å, 2 Li at 2.08–2.34 Å, 3 Co at 2.11–2.15 Å
O ×4 at 0.8608 0.2538 0.6176; neighbours 1 Sb at 1.99 Å, 3 Li at 2.11–2.14 Å, 2 Co at 2.11–2.16 Å
O ×4 at 0.8886 0.0952 0.1196; neighbours 1 Sb at 2.00 Å, 2 Li at 2.06–2.31 Å, 3 Co at 2.12–2.15 Å
Volume 228.8 Å³ per formula unit, formation energy -40.21 eV per formula unit